Mixtures of solids and their lowest-energy products at 0 K (calculated)

2 KCl + OsCl4 = K2OsCl6   -0.91 ± 0.07 eV
GeSe2 + Sb2Se3: no products of lower energy found
2 HI + Co = H2 + CoI2   -0.91 ± 0.3 eV
Ta3N5 + 5 Nd = 3 Ta + 5 NdN   -7.38 ± 1.1 eV
3 SrO + 2 Er = 3 Sr + Er2O3   -1.24 ± 0.16 eV
Tm2O3 + Eu2O3: no products of lower energy found
CaSe + Li: no products of lower energy found
GeCl4 + 4 K = Ge + 4 KCl   -12.44 ± 0.18 eV